Crystal structure (computed, ±0.7 kcal/mol per atom)

Na3Zn3SnPS5O24
Space group P1 (No. 1), 111 atoms in the conventional cell
Cell: a = 8.574 Å, b = 8.594 Å, c = 21.877 Å, α = 89.71 °, β = 89.98 °, γ = 60.16 °
Na: neighbours 6 to 9 O at 2.25–3.01 Å
Zn: neighbours 5 to 6 O at 1.90–2.26 Å
Sn: neighbours 6 O at 1.94–2.08 Å
P: neighbours 4 O at 1.50–1.58 Å
S: neighbours 4 O at 1.44–1.53 Å
O: neighbours 0 to 1 S at 1.44–1.53 Å, 0 to 1 Zn at 1.90–2.26 Å, 0 to 2 Na at 2.25–3.01 Å, 0 to 1 P at 1.50–1.58 Å, 0 to 1 Sn at 1.94–2.08 Å
Volume 466.1 Å³ per formula unit, formation energy -1609 kcal/mol

* * *

Crystal structure (±0.03 eV/atom)

### NaTi4P5SO24
Space group P1 (No. 1), 105 atoms in the conventional cell
Cell: a = 8.447 Å, b = 8.452 Å, c = 21.718 Å, α = 89.91 °, β = 89.99 °, γ = 60.10 °
Na: neighbours 6 O at 2.38–2.55 Å
Ti: neighbours 6 O at 1.82–2.10 Å
P: neighbours 4 O at 1.50–1.55 Å
S: neighbours 4 O at 1.46 Å
O: neighbours 0 to 1 P at 1.50–1.55 Å, 1 Ti at 1.82–2.10 Å, 0 to 1 S at 1.46 Å, 0 to 1 Na at 2.38–2.55 Å
Volume 448.1 Å³ per formula unit, formation energy -2.697 eV/atom